Polymorphs of LiMn2P2O10 (calculated, ±10 kJ/mol)

A) P2_1, 158.8 Å³ per formula unit, energy above the lowest 42.2 kJ/mol
   Li: 6 O at 2.00–2.18 Å
   Mn: 6 O at 1.80–1.94 Å, 1 Mn at 2.82 Å
   P: 4 O at 1.51–1.55 Å
   O: 0 to 1 P at 1.51–1.55 Å, 1 to 2 Mn at 1.80–1.94 Å, 0 to 1 Li at 2.00–2.18 Å

B) P1, 155.0 Å³ per formula unit, energy above the lowest 0.0 kJ/mol
   Li: 5 O at 1.93–2.18 Å
   Mn: 6 O at 1.73–1.93 Å
   P: 4 O at 1.53–1.55 Å
   O: 0 to 1 P at 1.53–1.55 Å, 1 to 2 Mn at 1.73–1.93 Å, 0 to 1 Li at 1.93–2.18 Å